# Crystal structure (computed, ±0.7 kcal/mol per atom)

### Mo3WTe4Se2S2
Space group P3m1 (No. 156), 12 atoms in the conventional cell
Cell: a = 3.359 Å, c = 35.549 Å
Te ×1 at 0.6667 0.3333 0.3380
Te ×1 at 0.6667 0.3333 0.7053
Te ×1 at 0.6667 0.3333 0.2332
Te ×1 at 0.6667 0.3333 0.6002
Mo ×1 at 0.6667 0.3333 0.0956
Mo ×1 at 0.6667 0.3333 0.4689
Mo ×1 at 0.0000 0.0000 0.2856
W ×1 at 0.0000 0.0000 0.6528
Se ×1 at 0.0000 0.0000 0.0496
Se ×1 at 0.0000 0.0000 0.1417
S ×1 at 0.0000 0.0000 0.4268
S ×1 at 0.0000 0.0000 0.5111
Volume 347.4 Å³ per formula unit, formation energy -130 kcal/mol


# Crystal structures (±5 kJ/mol per atom)

### MgCu2Ga
Space group Fm-3m (No. 225), 16 atoms in the conventional cell
Cell: a = 6.050 Å
Mg ×4; neighbours 8 Cu at 2.62 Å, 6 Ga at 3.03 Å
Ga ×4; neighbours 8 Cu at 2.62 Å, 6 Mg at 3.03 Å
Cu ×8; neighbours 4 Ga at 2.62 Å, 4 Mg at 2.62 Å, 6 Cu at 3.03 Å
Volume 55.4 Å³ per formula unit, formation energy -70 kJ/mol
Same arrangement of atoms: HoLuPd2, YbAu2Zn, TiWRe2, Sc2TcNi

---

### LiGa3
Space group Pm-3m (No. 221), 4 atoms in the conventional cell
Cell: a = 4.009 Å
Li ×1; neighbours 12 Ga at 2.84 Å
Ga ×3; neighbours 8 Ga at 2.84 Å, 4 Li at 2.84 Å
Volume 64.4 Å³ per formula unit, formation energy -71 kJ/mol
Same arrangement of atoms: Rb3Sr, Ca3Sn, Na3Tl, CuIn3

---

### HoU2S3O2
Space group I4/mmm (No. 139), 16 atoms in the conventional cell
Cell: a = 3.813 Å, c = 20.809 Å
Ho ×2; neighbours 6 S at 2.68–2.70 Å
U ×4; neighbours 4 O at 2.33 Å, 4 S at 2.95 Å
S ×4; neighbours 1 Ho at 2.68 Å, 4 U at 2.95 Å
S ×2; neighbours 4 Ho at 2.70 Å
O ×4; neighbours 4 U at 2.33 Å
Volume 151.3 Å³ per formula unit, formation energy -2153 kJ/mol
Same arrangement of atoms: TmU2S3O2, YU2S3O2, LuU2S3O2, DyU2S3O2

---

### Eu2ErTaO6
Space group Fm-3m (No. 225), 40 atoms in the conventional cell
Cell: a = 8.283 Å
Eu ×8; neighbours 12 O at 2.93 Å
Er ×4; neighbours 6 O at 2.17 Å
Ta ×4; neighbours 6 O at 1.97 Å
O ×24; neighbours 1 Ta at 1.97 Å, 1 Er at 2.17 Å, 4 Eu at 2.93 Å
Volume 142.1 Å³ per formula unit, formation energy -3329 kJ/mol
Same arrangement of atoms: Ba2MgWO6, Eu2VWO6, Rb2TlGaI6, K2NaCeCl6

---

### CsTaTe3
Space group Cmc2_1 (No. 36), 20 atoms in the conventional cell
Cell: a = 7.990 Å, b = 13.734 Å, c = 6.316 Å
Cs ×4; neighbours 12 Te at 3.81–4.15 Å, 5 Ta at 4.62–4.96 Å, 6 Cs at 5.39–5.67 Å
Ta ×4; neighbours 6 Te at 2.67–2.91 Å, 2 Ta at 3.22 Å, 5 Cs at 4.62–4.96 Å
Te ×8; neighbours 2 Ta at 2.68–2.89 Å, 4 Cs at 3.82–4.01 Å
Te ×4; neighbours 2 Ta at 2.67–2.91 Å, 4 Cs at 3.81–4.15 Å
Volume 173.3 Å³ per formula unit, formation energy -359 kJ/mol

---

### LiFePO4
Space group P-1 (No. 2), 28 atoms in the conventional cell
Cell: a = 5.032 Å, b = 6.429 Å, c = 10.515 Å, α = 78.54 °, β = 76.23 °, γ = 86.62 °
Li ×2; neighbours 4 O at 1.97–2.15 Å
Li ×2; neighbours 4 O at 1.94–2.07 Å
Fe ×2; neighbours 4 O at 1.90–2.21 Å
Fe ×2; neighbours 5 O at 1.84–2.25 Å
P ×2; neighbours 4 O at 1.51–1.65 Å
P ×2; neighbours 3 O at 1.50–1.57 Å, 1 P at 2.12 Å
O ×2; neighbours 1 P at 1.51 Å, 1 Li at 1.99 Å, 1 Fe at 2.08 Å
O ×2; neighbours 1 P at 1.51 Å, 1 Fe at 1.97 Å
O ×2; neighbours 1 P at 1.51 Å, 1 Li at 1.97 Å, 1 Fe at 2.14 Å
O ×2; neighbours 2 P at 1.57–1.65 Å
O ×2; neighbours 1 P at 1.50 Å, 1 Li at 1.94 Å, 1 Fe at 2.21 Å
O ×2; neighbours 2 Fe at 1.84–1.91 Å, 2 Li at 1.99–2.08 Å
O ×2; neighbours 2 Fe at 1.89 Å, 2 Li at 1.97–2.07 Å
O ×2; neighbours 1 P at 1.51 Å, 1 Li at 2.15 Å, 1 Fe at 2.25 Å
Volume 80.9 Å³ per formula unit, formation energy -1427 kJ/mol